## Relaxed crystal structure (computed, machine-learned potential, ±0.05 eV per atom)

SrCd2Sb2
Space group P-3m1 (No. 164), 5 atoms in the conventional cell
Cell: a = 4.690 Å, c = 7.771 Å
Sr ×1; neighbours 6 Sb at 3.34 Å, 6 Cd at 3.94 Å, 6 Sr at 4.69 Å
Cd ×2; neighbours 4 Sb at 2.86–2.95 Å, 3 Cd at 3.39 Å, 3 Sr at 3.94 Å
Sb ×2; neighbours 4 Cd at 2.86–2.95 Å, 3 Sr at 3.34 Å
Volume 148.0 Å³ per formula unit, formation energy -3.08 eV per formula unit